## Crystal structure (computed, from a machine-learned potential, ±0.7 kcal/mol per atom)

### SrCu2SnS4
Space group P3_221 (No. 154), 24 atoms in the conventional cell
Cell: a = 6.262 Å, c = 15.491 Å
Sr ×3 at 0.0000 0.5598 0.8333; neighbours 8 S at 3.11–3.32 Å
Cu ×6 at 0.9259 0.5824 0.0783; neighbours 4 S at 2.28–2.38 Å
Sn ×3 at 0.7063 0.0000 0.6667; neighbours 4 S at 2.38 Å
S ×6 at 0.6482 0.7603 0.3344; neighbours 2 Cu at 2.28–2.38 Å, 1 Sn at 2.39 Å, 2 Sr at 3.11–3.18 Å
S ×6 at 0.9646 0.4534 0.4534; neighbours 2 Cu at 2.28–2.36 Å, 1 Sn at 2.38 Å, 2 Sr at 3.11–3.32 Å
Volume 175.4 Å³ per formula unit, formation energy -179 kcal/mol
Same arrangement of atoms: Cu2PbSiS4, SrCu2PbS4


## Crystal structures (±5 kJ/mol per atom)

### Cr2SeS
Space group P-6m2 (No. 187), 4 atoms in the conventional cell
Cell: a = 3.603 Å, c = 6.012 Å
Cr ×2 at 0.6667 0.3333 0.7390; neighbours 3 S at 2.53 Å, 3 Se at 2.61 Å
Se ×1 at 0.0000 0.0000 0.0000; neighbours 6 Cr at 2.61 Å
S ×1 at 0.3333 0.6667 0.5000; neighbours 6 Cr at 2.53 Å
Volume 67.6 Å³ per formula unit, formation energy -243 kJ/mol

---

### Li2VO2F2
Space group C2 (No. 5), 28 atoms in the conventional cell
Cell: a = 7.955 Å, b = 8.422 Å, c = 5.662 Å, β = 133.63 °
Li ×2 at 0.5000 0.6278 0.0000; neighbours 2 F at 1.88 Å, 2 O at 1.96 Å
Li ×2 at 0.5000 0.3763 0.5000; neighbours 2 F at 1.91 Å, 2 O at 1.95 Å
Li ×4 at 0.2521 0.7461 0.2666; neighbours 4 F at 1.96–2.02 Å, 2 O at 2.05–2.13 Å
V ×4 at 0.9732 0.5005 0.2213; neighbours 4 O at 1.74–2.06 Å, 2 F at 1.97 Å, 1 V at 2.82 Å
O ×4 at 0.7829 0.5034 0.7689; neighbours 2 V at 1.87–1.90 Å, 2 Li at 1.95–2.05 Å
O ×4 at 0.2174 0.4977 0.7245; neighbours 2 V at 1.74–2.06 Å, 2 Li at 1.96–2.13 Å
F ×4 at 0.0125 0.7345 0.7740; neighbours 3 Li at 1.91–2.02 Å, 1 V at 1.97 Å
F ×4 at 0.9954 0.2660 0.2551; neighbours 3 Li at 1.88–1.99 Å, 1 V at 1.98 Å
Volume 68.6 Å³ per formula unit, formation energy -1895 kJ/mol

---

### CuH4I2O8
Space group P2_1/c (No. 14), 30 atoms in the conventional cell
Cell: a = 6.716 Å, b = 4.732 Å, c = 11.154 Å, β = 103.45 °
Cu ×2 at 0.0000 0.0000 0.0000; neighbours 6 O at 1.95–2.46 Å
H ×4 at 0.1829 0.9151 0.4289; neighbours 1 O at 0.98 Å
H ×4 at 0.3404 0.7382 0.0386; neighbours 1 O at 0.99 Å
I ×4 at 0.2607 0.3686 0.2669; neighbours 3 O at 1.80–1.82 Å
O ×4 at 0.0716 0.1972 0.3356; neighbours 1 I at 1.82 Å, 1 Cu at 2.46 Å
O ×4 at 0.2228 0.7304 0.4679; neighbours 2 H at 0.98 Å, 1 Cu at 1.95 Å
O ×4 at 0.2097 0.2143 0.1148; neighbours 1 I at 1.81 Å, 1 Cu at 1.95 Å
O ×4 at 0.4758 0.1532 0.3400; neighbours 1 I at 1.80 Å
Volume 172.4 Å³ per formula unit, formation energy -1050 kJ/mol

---

### PrZn2Al2
Space group I4/mmm (No. 139), 10 atoms in the conventional cell
Cell: a = 4.172 Å, c = 10.989 Å
Pr ×2 at 0.0000 0.0000 0.0000; neighbours 8 Zn at 3.19 Å, 8 Al at 3.45 Å, 4 Pr at 4.17 Å
Al ×4 at 0.0000 0.5000 0.7500; neighbours 4 Zn at 2.59 Å, 4 Al at 2.95 Å, 4 Pr at 3.45 Å
Zn ×4 at 0.0000 0.0000 0.6108; neighbours 1 Zn at 2.44 Å, 4 Al at 2.59 Å, 4 Pr at 3.19 Å
Volume 95.6 Å³ per formula unit, formation energy -224 kJ/mol